# Isostructural LAu, L = La, Ce, Pr, Nd, Sm, Tb, Dy, Ho, Er and Tm, Cmcm (No. 63) (calculated, ±5 kJ/mol per atom)

compound  a (Å)  b (Å)   c (Å)  volume per formula unit (Å³)  energy of formation (kJ/mol)
LaAu      3.945  11.459  4.770  53.9                          -145
CeAu      3.897  11.348  4.718  52.2                          -146
PrAu      3.860  11.231  4.702  51.0                          -150
NdAu      3.835  11.166  4.683  50.1                          -152
SmAu      3.804  11.067  4.640  48.8                          -156
TbAu      3.714  10.947  4.598  46.7                          -162
DyAu      3.688  10.898  4.588  46.1                          -165
HoAu      3.661  10.847  4.586  45.5                          -167
ErAu      3.643  10.811  4.573  45.0                          -168
TmAu      3.627  10.785  4.565  44.6                          -168

---

# Relaxed crystal structures (±1.2 kcal/mol per atom)

### LiAu2Zn
Space group Fm-3m (No. 225), 16 atoms in the conventional cell
Cell: a = 6.176 Å
Li ×4; neighbours 8 Au at 2.67 Å, 6 Zn at 3.09 Å
Zn ×4; neighbours 8 Au at 2.67 Å, 6 Li at 3.09 Å
Au ×8; neighbours 4 Zn at 2.67 Å, 4 Li at 2.67 Å, 6 Au at 3.09 Å
Volume 58.9 Å³ per formula unit, formation energy -36 kcal/mol

---

### LuAu
Space group Pm-3m (No. 221), 2 atoms in the conventional cell
Cell: a = 3.479 Å
Lu ×1; neighbours 8 Au at 3.01 Å, 6 Lu at 3.48 Å
Au ×1; neighbours 8 Lu at 3.01 Å
Volume 42.1 Å³ per formula unit, formation energy -40 kcal/mol

---

### LuAu3
Space group Pmmn (No. 59), 8 atoms in the conventional cell
Cell: a = 4.889 Å, b = 5.933 Å, c = 5.046 Å
Lu ×2; neighbours 12 Au at 2.92–2.99 Å, 4 Lu at 4.16 Å
Au ×2; neighbours 8 Au at 2.89–3.00 Å, 4 Lu at 2.94–2.97 Å
Au ×4; neighbours 8 Au at 2.89–3.02 Å, 4 Lu at 2.92–2.99 Å
Volume 73.2 Å³ per formula unit, formation energy -64 kcal/mol

---

### LuAu2
Space group I4/mmm (No. 139), 6 atoms in the conventional cell
Cell: a = 3.604 Å, c = 8.834 Å
Lu ×2; neighbours 10 Au at 2.94–2.95 Å, 4 Lu at 3.60 Å
Au ×4; neighbours 5 Au at 2.93–2.95 Å, 5 Lu at 2.94–2.95 Å
Volume 57.4 Å³ per formula unit, formation energy -60 kcal/mol

---

### LuNi4Au
Space group F-43m (No. 216), 24 atoms in the conventional cell
Cell: a = 6.861 Å
Lu ×4; neighbours 12 Ni at 2.85 Å, 4 Au at 2.97 Å
Ni ×16; neighbours 6 Ni at 2.41–2.44 Å, 3 Au at 2.84 Å, 3 Lu at 2.85 Å
Au ×4; neighbours 12 Ni at 2.84 Å, 4 Lu at 2.97 Å
Volume 80.8 Å³ per formula unit, formation energy -58 kcal/mol

---

### Lu2PdAu
Space group Fm-3m (No. 225), 16 atoms in the conventional cell
Cell: a = 6.882 Å
Lu ×8; neighbours 4 Au at 2.98 Å, 4 Pd at 2.98 Å, 6 Lu at 3.44 Å
Pd ×4; neighbours 8 Lu at 2.98 Å
Au ×4; neighbours 8 Lu at 2.98 Å
Volume 81.5 Å³ per formula unit, formation energy -83 kcal/mol

---

### Lu2RuAu
Space group Fm-3m (No. 225), 16 atoms in the conventional cell
Cell: a = 6.780 Å
Lu ×8; neighbours 4 Au at 2.94 Å, 4 Ru at 2.94 Å, 6 Lu at 3.39 Å
Ru ×4; neighbours 8 Lu at 2.94 Å, 6 Au at 3.39 Å
Au ×4; neighbours 8 Lu at 2.94 Å, 6 Ru at 3.39 Å
Volume 77.9 Å³ per formula unit, formation energy -58 kcal/mol

---

### LuAuSn
Space group P6_3mc (No. 186), 6 atoms in the conventional cell
Cell: a = 4.566 Å, c = 7.244 Å
Lu ×2; neighbours 6 Au at 2.91–3.55 Å, 6 Sn at 3.09–3.31 Å, 8 Lu at 3.62–4.57 Å
Sn ×2; neighbours 4 Au at 2.74–2.86 Å, 6 Lu at 3.09–3.31 Å
Au ×2; neighbours 4 Sn at 2.74–2.86 Å, 6 Lu at 2.91–3.55 Å
Volume 65.4 Å³ per formula unit, formation energy -58 kcal/mol

---

# Relaxed crystal structures (±0.05 eV per atom)

### ErAuSn
Space group F-43m (No. 216), 12 atoms in the conventional cell
Cell: a = 6.587 Å
Er ×4; neighbours 4 Au at 2.85 Å, 6 Sn at 3.29 Å, 12 Er at 4.66 Å
Sn ×4; neighbours 4 Au at 2.85 Å, 6 Er at 3.29 Å
Au ×4; neighbours 4 Sn at 2.85 Å, 4 Er at 2.85 Å
Volume 71.4 Å³ per formula unit, formation energy -2.78 eV per formula unit
Same arrangement of atoms: CePtBi, YNiBi, LaWIn, HoNiBi

### Er7Au2Te2
Space group C2/m (No. 12), 44 atoms in the conventional cell
Cell: a = 17.789 Å, b = 3.979 Å, c = 16.794 Å, β = 104.35 °
Er ×4; neighbours 2 Au at 2.92 Å, 3 Te at 3.03–3.12 Å, 10 Er at 3.42–4.28 Å
Er ×4; neighbours 3 Au at 2.97–3.52 Å, 2 Te at 3.18 Å, 12 Er at 3.60–4.44 Å
Er ×4; neighbours 3 Au at 2.87–3.41 Å, 1 Te at 3.07 Å, 10 Er at 3.44–3.98 Å
Er ×4; neighbours 3 Au at 2.94–3.65 Å, 2 Te at 3.14 Å, 11 Er at 3.59–4.34 Å
Er ×4; neighbours 3 Au at 2.97–3.73 Å, 2 Te at 3.13 Å, 11 Er at 3.44–4.34 Å
Er ×4; neighbours 2 Au at 2.89 Å, 3 Te at 3.01–3.18 Å, 10 Er at 3.52–4.44 Å
Er ×2; neighbours 2 Au at 3.04 Å, 2 Te at 3.15 Å, 10 Er at 3.42–3.98 Å
Er ×2; neighbours 2 Te at 3.03 Å, 2 Au at 3.16 Å, 10 Er at 3.47–3.98 Å
Te ×4; neighbours 7 Er at 3.01–3.14 Å
Te ×4; neighbours 8 Er at 3.07–3.18 Å
Au ×4; neighbours 9 Er at 2.89–3.65 Å
Au ×4; neighbours 9 Er at 2.87–3.73 Å
Volume 287.9 Å³ per formula unit, formation energy -10.05 eV per formula unit

### Er2AuZn
Space group Fm-3m (No. 225), 16 atoms in the conventional cell
Cell: a = 7.028 Å
Er ×8; neighbours 4 Zn at 3.04 Å, 4 Au at 3.04 Å, 6 Er at 3.51 Å
Zn ×4; neighbours 8 Er at 3.04 Å
Au ×4; neighbours 8 Er at 3.04 Å
Volume 86.8 Å³ per formula unit, formation energy -2.42 eV per formula unit
Same arrangement of atoms: Ac2CuSn, LiSr2Al, Gd2ZnTl, Pm2RuGa

### EuAu3
Space group P6_3/mmc (No. 194), 8 atoms in the conventional cell
Cell: a = 6.491 Å, c = 4.676 Å
Eu ×2; neighbours 12 Au at 3.13–3.25 Å, 8 Eu at 4.42–4.68 Å
Au ×6; neighbours 6 Au at 2.87–2.89 Å, 4 Eu at 3.13–3.25 Å
Volume 85.3 Å³ per formula unit, formation energy -1.71 eV per formula unit
Same arrangement of atoms: PaGa3, LuAl3, DyGa3

---

# Relaxed crystal structures (±5 kJ/mol per atom)

YbAuBi
Space group F-43m (No. 216), 12 atoms in the conventional cell
Cell: a = 6.944 Å
Yb ×4 at 0.0000 0.0000 0.0000; neighbours 4 Au at 3.01 Å, 4 Bi at 3.01 Å
Bi ×4 at 0.2500 0.7500 0.7500; neighbours 4 Yb at 3.01 Å, 6 Au at 3.47 Å
Au ×4 at 0.7500 0.2500 0.2500; neighbours 4 Yb at 3.01 Å, 6 Bi at 3.47 Å
Volume 83.7 Å³ per formula unit, formation energy -71 kJ/mol

---

AuBr
Space group I4_1/amd (No. 141), 16 atoms in the conventional cell, origin choice 2
Cell: a = 6.935 Å, c = 9.100 Å
Au ×8 at 0.2500 0.7500 0.2500; neighbours 2 Br at 2.41 Å
Br ×8 at 0.5000 0.2500 0.3166; neighbours 2 Au at 2.41 Å
Volume 54.7 Å³ per formula unit, formation energy -5 kJ/mol

---

AuBr
Space group P4_2/ncm (No. 138), 8 atoms in the conventional cell, origin choice 2
Cell: a = 4.204 Å, c = 12.203 Å
Au ×4 at 0.5000 0.5000 0.0000; neighbours 2 Br at 2.45 Å
Br ×4 at 0.7500 0.7500 0.1591; neighbours 2 Au at 2.45 Å
Volume 53.9 Å³ per formula unit, formation energy -8 kJ/mol

---

# Isostructural AAu3, A = Mn, Co, Ni and Cu, Pm-3m (No. 221)

- MnAu3: a 4.046 Å, volume per formula unit 66.2 Å³, formation energy from the elements −66 kJ/mol
- CoAu3: a 3.974 Å, volume per formula unit 62.7 Å³, formation energy from the elements 53 kJ/mol
- NiAu3: a 3.942 Å, volume per formula unit 61.3 Å³, formation energy from the elements 18 kJ/mol
- CuAu3: a 3.961 Å, volume per formula unit 62.1 Å³, formation energy from the elements −21 kJ/mol

---

# Isostructural Q2AgAuCl6, Q = K, Rb and Cs, I4/mmm (No. 139) (±0.7 kcal/mol per atom)

| compound | a (Å) | c (Å) | volume per formula unit (Å³) | Q–Cl distance (Å) | energy of formation (kcal/mol) |
| --- | --- | --- | --- | --- | --- |
| K2AgAuCl6 | 7.102 | 10.854 | 273.7 | 3.56 | -267 |
| Rb2AgAuCl6 | 7.150 | 10.878 | 278.1 | 3.59 | -279 |
| Cs2AgAuCl6 | 7.249 | 10.980 | 288.5 | 3.64 | -294 |

---

# Ag3Au polymorphs (±7 meV/atom)

1) Pm-3m, 66.5 Å³ per formula unit, energy above the lowest 0 meV/atom
   Ag: 8 Ag at 2.87 Å, 4 Au at 2.87 Å
   Au: 12 Ag at 2.87 Å

2) I4/mmm, 66.6 Å³ per formula unit, energy above the lowest 0 meV/atom
   Ag: 8 Ag at 2.87 Å, 4 Au at 2.87 Å
   Ag: 8 Ag at 2.87 Å, 4 Au at 2.87 Å
   Au: 12 Ag at 2.87 Å

3) P6_3/mmc, 66.7 Å³ per formula unit, energy above the lowest 7 meV/atom
   Ag: 8 Ag at 2.86–2.88 Å, 4 Au at 2.86–2.88 Å
   Au: 12 Ag at 2.86–2.88 Å

---

# Y2AgAu polymorphs (±3 kJ/mol)

A) P4/mmm, 91.2 Å³ per formula unit, energy above the lowest 0.4 kJ/mol; a = 5.049 Å, c = 3.577 Å
   Y (0.000, 0.500, 0.500): 4 Ag at 3.09 Å, 4 Au at 3.09 Å, 6 Y at 3.57 Å
   Ag (0.500, 0.500, 0.000): 8 Y at 3.09 Å, 2 Ag at 3.58 Å
   Au (0.000, 0.000, 0.000): 8 Y at 3.09 Å
B) Fm-3m, 91.1 Å³ per formula unit, energy above the lowest 0.0 kJ/mol; a = 7.143 Å
   Y (0.750, 0.750, 0.250): 4 Au at 3.09 Å, 4 Ag at 3.09 Å, 6 Y at 3.57 Å
   Ag (0.000, 0.000, 0.500): 8 Y at 3.09 Å
   Au (0.000, 0.000, 0.000): 8 Y at 3.09 Å

---

# Ag3AuS2 polymorphs (±7 meV/atom)

1) R-3m, 150.0 Å³ per formula unit, relative energy 77 meV/atom; a = 7.915 Å, c = 8.297 Å
   Ag (0.833, 0.167, 0.167): 2 S at 2.34 Å
   Au (0.000, 0.000, 0.500): 2 S at 2.27 Å
   S (0.000, 0.000, 0.774): 1 Au at 2.27 Å, 3 Ag at 2.34 Å
2) R32, 118.3 Å³ per formula unit, relative energy 48 meV/atom; a = 7.034 Å, c = 8.286 Å
   Ag (0.945, 0.612, 0.333): 4 S at 2.67–2.73 Å
   Au (0.000, 0.000, 0.500): 2 S at 2.33 Å
   S (0.000, 0.000, 0.781): 1 Au at 2.33 Å, 6 Ag at 2.67–2.73 Å
3) I4_132, 112.8 Å³ per formula unit, relative energy 0 meV/atom; a = 9.662 Å
   Ag (0.250, 0.381, 0.000): 4 S at 2.62–2.80 Å
   Au (0.125, 0.125, 0.125): 2 S at 2.34 Å
   S (0.265, 0.265, 0.265): 1 Au at 2.34 Å, 6 Ag at 2.62–2.80 Å

---

# AgAu3 polymorphs (±0.6 kcal/mol)

A) I4/mmm, 66.6 Å³ per formula unit, relative energy 0.3 kcal/mol; a = 4.046 Å, c = 8.142 Å
   Ag (0.500, 0.500, 0.500): 12 Au at 2.86 Å
   Au (0.000, 0.500, 0.250): 8 Au at 2.86 Å, 4 Ag at 2.87 Å
   Au (0.000, 0.000, 0.500): 4 Ag at 2.86 Å, 8 Au at 2.87 Å

B) Pm-3m, 66.6 Å³ per formula unit, relative energy 0.0 kcal/mol; a = 4.053 Å
   Ag (0.500, 0.500, 0.500): 12 Au at 2.87 Å
   Au (0.500, 0.000, 0.000): 4 Ag at 2.87 Å, 8 Au at 2.87 Å

C) P6_3/mmc, 66.7 Å³ per formula unit, relative energy 1.0 kcal/mol; a = 5.703 Å, c = 4.736 Å
   Ag (0.667, 0.333, 0.250): 12 Au at 2.85–2.88 Å
   Au (0.334, 0.167, 0.750): 8 Au at 2.85–2.88 Å, 4 Ag at 2.85–2.88 Å